## BaMn2E2, E = P, As, Sb and Bi, space group I4/mmm (No. 139) (computed, ±1.2 kcal/mol per atom)

compound: BaMn2P2, BaMn2As2, BaMn2Sb2, BaMn2Bi2
a (Å): 4.037, 4.173, 4.400, 4.479
c (Å): 13.014, 13.358, 14.300, 14.636
E–Mn distance (Å): 2.46, 2.57, 2.76, 2.84
formation energy (kcal/mol): -108, -104, -80, -58